# Relaxed crystal structures (computed, from a machine-learned potential, ±0.05 eV per atom)

### Lu5Pd2Sb
Space group I4/mcm (No. 140), 32 atoms in the conventional cell
Cell: a = 7.590 Å, c = 13.007 Å
Lu ×16 at 0.3455 0.1545 0.3562; neighbours 3 Pd at 2.90 Å, 2 Sb at 3.19 Å, 11 Lu at 3.32–4.06 Å
Lu ×4 at 0.0000 0.0000 0.0000; neighbours 4 Pd at 2.94 Å, 2 Sb at 3.25 Å, 8 Lu at 3.43 Å
Sb ×4 at 0.5000 0.5000 0.2500; neighbours 10 Lu at 3.19–3.25 Å
Pd ×8 at 0.8626 0.3626 0.0000; neighbours 8 Lu at 2.90–2.94 Å, 1 Pd at 2.95 Å
Volume 187.3 Å³ per formula unit, formation energy -6.66 eV per formula unit
Same arrangement of atoms: Er5Ni2Bi, Dy5Pd2Bi, Ho5Au2Sb, Lu5Pd2Bi

---

### LiCrP3O9
Space group Pbcm (No. 57), 56 atoms in the conventional cell
Cell: a = 5.366 Å, b = 12.802 Å, c = 11.647 Å
Li ×4 at 0.3114 0.3643 0.2500; neighbours 4 O at 1.97–2.43 Å
Cr ×4 at 0.5000 0.5000 0.0000; neighbours 4 O at 1.99–2.02 Å
P ×4 at 0.8205 0.7500 0.0000; neighbours 4 O at 1.48–1.61 Å
P ×8 at 0.9943 0.4257 0.6301; neighbours 4 O at 1.48–1.59 Å
O ×8 at 0.6841 0.7939 0.0992; neighbours 1 P at 1.48 Å, 1 Li at 1.97 Å
O ×8 at 0.7584 0.0129 0.1249; neighbours 1 P at 1.49 Å, 1 Cr at 2.02 Å, 1 Li at 2.43 Å
O ×8 at 0.7691 0.5155 0.1158; neighbours 1 P at 1.48 Å, 1 Cr at 1.99 Å
O ×4 at 0.9982 0.6334 0.2500; neighbours 2 P at 1.59 Å
O ×8 at 0.0271 0.8325 0.5437; neighbours 2 P at 1.56–1.61 Å
Volume 200.0 Å³ per formula unit, formation energy -33.40 eV per formula unit

---

### LaCrO4
Space group P2_1/c (No. 14), 24 atoms in the conventional cell
Cell: a = 6.667 Å, b = 7.202 Å, c = 8.319 Å, β = 125.29 °
La ×4 at 0.6783 0.6557 0.2803; neighbours 10 O at 2.47–3.32 Å
Cr ×4 at 0.1897 0.6647 0.3034; neighbours 4 O at 1.69–1.71 Å
O ×4 at 0.4017 0.8383 0.3924; neighbours 1 Cr at 1.70 Å, 3 La at 2.59–2.83 Å
O ×4 at 0.8935 0.7082 0.1191; neighbours 1 Cr at 1.69 Å, 2 La at 2.49 Å
O ×4 at 0.3199 0.0021 0.7447; neighbours 1 Cr at 1.71 Å, 2 La at 2.47–2.50 Å
O ×4 at 0.1563 0.8865 0.9857; neighbours 1 Cr at 1.70 Å, 3 La at 2.51–3.32 Å
Volume 81.5 Å³ per formula unit, formation energy -16.52 eV per formula unit

---

### Al2O3
Space group P1 (No. 1), 100 atoms in the conventional cell
Cell: a = 9.342 Å, b = 9.733 Å, c = 11.416 Å, α = 91.64 °, β = 93.70 °, γ = 91.87 °
Al: neighbours 4 to 6 O at 1.70–2.26 Å
O: neighbours 2 to 4 Al at 1.70–2.26 Å
Volume 51.7 Å³ per formula unit, formation energy -16.19 eV per formula unit

---

### Na2PdP2O7
Space group C2/c (No. 15), 48 atoms in the conventional cell
Cell: a = 14.556 Å, b = 5.841 Å, c = 7.882 Å, β = 114.03 °
Na ×8 at 0.7277 0.3651 0.3014; neighbours 6 O at 2.30–2.57 Å
P ×8 at 0.6061 0.8474 0.3425; neighbours 4 O at 1.49–1.60 Å
Pd ×4 at 0.0000 0.0000 0.5000; neighbours 4 O at 1.99–2.02 Å
O ×8 at 0.6057 0.2755 0.0133; neighbours 1 P at 1.53 Å, 1 Pd at 1.99 Å, 1 Na at 2.30 Å
O ×8 at 0.8879 0.1785 0.3028; neighbours 1 P at 1.54 Å, 1 Pd at 2.02 Å, 2 Na at 2.39–2.57 Å
O ×4 at 0.0000 0.4764 0.2500; neighbours 2 P at 1.60 Å
O ×8 at 0.8116 0.4803 0.6059; neighbours 1 P at 1.49 Å, 3 Na at 2.30–2.49 Å
Volume 153.0 Å³ per formula unit, formation energy -26.70 eV per formula unit

---

### CaFeSnNbO6
Space group F-43m (No. 216), 40 atoms in the conventional cell
Cell: a = 7.874 Å
Ca ×4 at 0.5000 0.5000 0.0000; neighbours 12 O at 2.78 Å
Nb ×4 at 0.2500 0.7500 0.2500; neighbours 6 O at 1.96 Å
Fe ×4 at 0.7500 0.7500 0.2500; neighbours 6 O at 1.98 Å
Sn ×4 at 0.5000 0.5000 0.5000; neighbours 12 O at 2.78 Å
O ×24 at 0.5010 0.2500 0.2500; neighbours 1 Nb at 1.96 Å, 1 Fe at 1.98 Å, 2 Sn at 2.78 Å, 2 Ca at 2.78 Å
Volume 122.0 Å³ per formula unit, formation energy -23.10 eV per formula unit
Same arrangement of atoms: BaSrMgWO6, SrCoEuDyO6, PrEuZrVO6, NaEuNbSbO6

---

### MgNi2O5
Space group P-1 (No. 2), 16 atoms in the conventional cell
Cell: a = 2.972 Å, b = 5.181 Å, c = 10.823 Å, α = 84.84 °, β = 89.63 °, γ = 75.72 °
Mg ×2 at 0.4198 0.0701 0.7275; neighbours 7 O at 1.98–2.22 Å
Ni ×2 at 0.7210 0.5306 0.6071; neighbours 6 O at 1.82–2.26 Å
Ni ×2 at 0.2642 0.4850 0.1094; neighbours 6 O at 1.84–2.29 Å
O ×2 at 0.1923 0.6782 0.2459; neighbours 2 Ni at 1.82–1.84 Å, 2 Mg at 1.98 Å
O ×2 at 0.3524 0.3122 0.5559; neighbours 3 Ni at 1.87–2.04 Å, 1 Mg at 2.13 Å
O ×2 at 0.3533 0.3163 0.9659; neighbours 3 Ni at 1.84–2.01 Å
O ×2 at 0.0477 0.7771 0.8080; neighbours 1 O at 1.51 Å, 2 Ni at 1.97–2.29 Å, 2 Mg at 2.21–2.22 Å
O ×2 at 0.9615 0.2133 0.3322; neighbours 1 O at 1.51 Å, 2 Ni at 1.97–2.26 Å, 2 Mg at 2.19–2.20 Å
Volume 80.4 Å³ per formula unit, formation energy -10.14 eV per formula unit

---

### KMg6LaO8
Space group Pmm2 (No. 25), 16 atoms in the conventional cell
Cell: a = 4.352 Å, b = 4.361 Å, c = 9.871 Å
K ×1 at 0.5000 0.0000 0.9986; neighbours 6 O at 2.31–2.92 Å
La ×1 at 0.0000 0.5000 0.0007; neighbours 6 O at 2.31–2.80 Å
Mg ×1 at 0.5000 0.0000 0.5000; neighbours 6 O at 2.03–2.18 Å
Mg ×1 at 0.0000 0.5000 0.5001; neighbours 6 O at 2.14–2.18 Å
Mg ×1 at 0.0000 0.0000 0.6955; neighbours 5 O at 1.97–2.19 Å
Mg ×1 at 0.0000 0.0000 0.2814; neighbours 6 O at 1.99–2.18 Å
Mg ×1 at 0.5000 0.5000 0.7187; neighbours 6 O at 1.99–2.18 Å
Mg ×1 at 0.5000 0.5000 0.3046; neighbours 5 O at 1.97–2.19 Å
O ×1 at 0.5000 0.0000 0.7062; neighbours 5 Mg at 2.04–2.18 Å, 1 K at 2.89 Å
O ×1 at 0.5000 0.0000 0.2940; neighbours 5 Mg at 2.03–2.18 Å, 1 K at 2.92 Å
O ×1 at 0.0000 0.5000 0.7169; neighbours 5 Mg at 2.14–2.19 Å, 1 La at 2.80 Å
O ×1 at 0.0000 0.5000 0.2830; neighbours 5 Mg at 2.14–2.19 Å, 1 La at 2.79 Å
O ×1 at 0.0000 0.0000 0.0795; neighbours 1 Mg at 1.99 Å, 2 La at 2.31 Å, 2 K at 2.32 Å
O ×1 at 0.0000 0.0000 0.4961; neighbours 6 Mg at 1.97–2.18 Å
O ×1 at 0.5000 0.5000 0.9207; neighbours 1 Mg at 1.99 Å, 2 K at 2.31 Å, 2 La at 2.31 Å
O ×1 at 0.5000 0.5000 0.5039; neighbours 6 Mg at 1.97–2.18 Å
Volume 187.3 Å³ per formula unit, formation energy -44.71 eV per formula unit